Crystal structure (computed, ±0.03 eV per atom)

ZnCl2
Space group I-42d (No. 122), 12 atoms in the conventional cell
Cell: a = 5.305 Å, c = 10.354 Å
Zn ×4 at 0.0000 0.0000 0.5000
Cl ×8 at 0.7491 0.7500 0.1250
Volume 72.8 Å³ per formula unit, formation energy -4.35 eV per formula unit